Relaxed crystal structure (computed, machine-learned potential, ±0.03 eV per atom)

Li8CoMn7P12O48
Space group P1 (No. 1), 76 atoms in the conventional cell
Cell: a = 8.260 Å, b = 8.628 Å, c = 11.544 Å, α = 89.80 °, β = 89.60 °, γ = 89.01 °
Li: neighbours 4 O at 1.87–2.12 Å
Mn: neighbours 6 O at 1.80–2.14 Å
Co: neighbours 6 O at 1.86–2.07 Å
P: neighbours 4 O at 1.50–1.56 Å
O: neighbours 1 P at 1.50–1.56 Å, 0 to 1 Mn at 1.80–2.14 Å, 0 to 1 Li at 1.87–2.12 Å, 0 to 1 Co at 1.86–2.07 Å
Volume 822.5 Å³ per formula unit, formation energy -177.74 eV per formula unit

---

Crystal structures of CoN12 (±7 meV/atom)

a) P1, 203.3 Å³ per formula unit, energy above the lowest 895 meV/atom
   Co: 4 to 5 N at 1.55–1.93 Å
   N: 0 to 2 N at 1.10–1.23 Å, 0 to 1 Co at 1.55–1.93 Å

b) P-1, 227.5 Å³ per formula unit, energy above the lowest 0 meV/atom
   Co: 6 N at 1.94–2.38 Å
   N: 1 to 2 N at 1.09–1.20 Å, 0 to 1 Co at 1.94–2.38 Å

---

Crystal structures of Co2MnN2 (±0.8 kcal/mol)

a) I4/mmm, 47.2 Å³ per formula unit, energy above the lowest 8.8 kcal/mol; a = 2.819 Å, c = 11.888 Å
   Mn (0.500, 0.500, 0.000): 2 N at 1.88 Å, 4 Mn at 2.82 Å
   Co (0.000, 0.000, 0.177): 5 N at 1.96–2.01 Å
   N (0.500, 0.500, 0.158): 1 Mn at 1.88 Å, 5 Co at 1.96–2.01 Å
b) P-3m1, 46.0 Å³ per formula unit, energy above the lowest 0.0 kcal/mol; a = 2.853 Å, c = 6.527 Å
   Mn (0.000, 0.000, 0.000): 6 N at 2.07 Å
   Co (0.667, 0.333, 0.659): 3 N at 1.91 Å
   N (0.667, 0.333, 0.192): 3 Co at 1.91 Å, 3 Mn at 2.07 Å

---

Relaxed crystal structures (±0.05 eV per atom)

### MgCoN2
Space group Pna2_1 (No. 33), 16 atoms in the conventional cell
Cell: a = 5.559 Å, b = 6.471 Å, c = 4.975 Å
Mg ×4 at 0.5965 0.3791 0.9901; neighbours 4 N at 2.05–2.12 Å
Co ×4 at 0.5767 0.8695 0.0029; neighbours 4 N at 1.80–1.83 Å
N ×4 at 0.5528 0.8964 0.3626; neighbours 2 Co at 1.80 Å, 2 Mg at 2.05 Å
N ×4 at 0.6048 0.3540 0.4144; neighbours 2 Co at 1.82 Å, 2 Mg at 2.09–2.12 Å
Volume 44.7 Å³ per formula unit, formation energy -0.13 eV per formula unit

### MgMn3TiO8
Space group C2/m (No. 12), 26 atoms in the conventional cell
Cell: a = 10.217 Å, b = 5.768 Å, c = 5.656 Å, β = 122.59 °
Mg ×2 at 0.5000 0.0000 0.0000; neighbours 6 O at 2.09–2.26 Å
Ti ×2 at 0.5000 0.5000 0.5000; neighbours 6 O at 1.95–2.06 Å, 2 Mn at 2.83 Å
Mn ×4 at 0.2500 0.2500 0.5000; neighbours 6 O at 1.92–2.16 Å
Mn ×2 at 0.5000 0.5000 0.0000; neighbours 6 O at 1.90 Å, 2 Ti at 2.83 Å
O ×4 at 0.2385 0.0000 0.7123; neighbours 2 Mn at 1.92 Å, 1 Ti at 2.06 Å, 1 Mg at 2.26 Å
O ×8 at 0.4994 0.7268 0.2429; neighbours 2 Mn at 1.90–2.16 Å, 1 Ti at 1.95 Å, 1 Mg at 2.09 Å
O ×4 at 0.2204 0.0000 0.2473; neighbours 3 Mn at 1.91–1.94 Å
Volume 140.4 Å³ per formula unit, formation energy -30.18 eV per formula unit

### BaBPO5
Space group P3_221 (No. 154), 24 atoms in the conventional cell
Cell: a = 7.086 Å, c = 6.959 Å
Ba ×3 at 0.6067 0.0000 0.1667; neighbours 10 O at 2.65–2.90 Å
B ×3 at 0.9063 0.9063 0.5000; neighbours 4 O at 1.44–1.51 Å
P ×3 at 0.6099 0.0000 0.6667; neighbours 4 O at 1.50–1.58 Å
O ×3 at 0.9582 0.9582 0.0000; neighbours 2 B at 1.44 Å, 2 Ba at 2.89 Å
O ×6 at 0.4288 0.8572 0.8006; neighbours 1 P at 1.50 Å, 2 Ba at 2.65–2.80 Å
O ×6 at 0.1404 0.8175 0.2040; neighbours 1 B at 1.51 Å, 1 P at 1.58 Å, 2 Ba at 2.90 Å
Volume 100.9 Å³ per formula unit, formation energy -24.36 eV per formula unit

### Sc2Zr
Space group C2/m (No. 12), 12 atoms in the conventional cell
Cell: a = 11.832 Å, b = 3.276 Å, c = 7.632 Å, β = 103.31 °
Zr ×4 at 0.4751 0.0000 0.1924; neighbours 3 Zr at 3.13–3.28 Å, 9 Sc at 3.15–3.28 Å
Sc ×4 at 0.3083 0.5000 0.8622; neighbours 5 Zr at 3.15–3.28 Å, 7 Sc at 3.20–3.32 Å
Sc ×4 at 0.3664 0.5000 0.4724; neighbours 8 Sc at 3.09–3.32 Å, 4 Zr at 3.19–3.25 Å
Volume 72.0 Å³ per formula unit, formation energy -0.05 eV per formula unit

### Dy2SO2
Space group P6_3/mmc (No. 194), 10 atoms in the conventional cell
Cell: a = 3.765 Å, c = 13.277 Å
Dy ×4 at 0.3333 0.6667 0.8917; neighbours 4 O at 2.25–2.30 Å, 3 S at 2.88 Å
S ×2 at 0.0000 0.0000 0.2500; neighbours 6 Dy at 2.88 Å
O ×4 at 0.3333 0.6667 0.0647; neighbours 4 Dy at 2.25–2.30 Å
Volume 81.5 Å³ per formula unit, formation energy -17.53 eV per formula unit

### MgMoW3Te4S4
Space group P3m1 (No. 156), 13 atoms in the conventional cell
Cell: a = 3.322 Å, c = 40.142 Å
Mg ×1 at 0.0000 0.0000 0.3758; neighbours 6 Mg at 3.32 Å
Te ×1 at 0.3333 0.6667 0.6966; neighbours 3 W at 2.69 Å
Te ×1 at 0.6667 0.3333 0.0548; neighbours 3 Mo at 2.68 Å
Te ×1 at 0.6667 0.3333 0.1482; neighbours 3 Mo at 2.68 Å
Te ×1 at 0.3333 0.6667 0.6028; neighbours 3 W at 2.69 Å
Mo ×1 at 0.3333 0.6667 0.1015; neighbours 6 Te at 2.68 Å, 6 Mo at 3.32 Å
W ×1 at 0.3333 0.6667 0.4855; neighbours 6 S at 2.44 Å
W ×1 at 0.6667 0.3333 0.2659; neighbours 6 S at 2.44 Å
W ×1 at 0.6667 0.3333 0.6497; neighbours 6 Te at 2.69 Å, 6 W at 3.32 Å
S ×1 at 0.3333 0.6667 0.3037; neighbours 3 W at 2.45 Å
S ×1 at 0.6667 0.3333 0.4477; neighbours 3 W at 2.45 Å
S ×1 at 0.6667 0.3333 0.5231; neighbours 3 W at 2.44 Å
S ×1 at 0.3333 0.6667 0.2283; neighbours 3 W at 2.44 Å
Volume 383.7 Å³ per formula unit, formation energy -5.06 eV per formula unit

### KMg6BO7
Space group P1 (No. 1), 15 atoms in the conventional cell
Cell: a = 4.192 Å, b = 4.192 Å, c = 11.323 Å, α = 90.35 °, β = 90.62 °, γ = 91.02 °
K ×1 at 0.0083 0.0127 0.9783; neighbours 5 O at 2.49–3.52 Å
Mg ×1 at 0.9955 0.9942 0.4589; neighbours 5 O at 1.92–2.10 Å
Mg ×1 at 0.4919 0.4904 0.4692; neighbours 6 O at 2.08–2.27 Å
Mg ×1 at 0.4995 0.9946 0.6556; neighbours 3 O at 2.10 Å
Mg ×1 at 0.4973 0.9766 0.2691; neighbours 6 O at 2.02–2.27 Å
Mg ×1 at 0.9984 0.4960 0.6561; neighbours 3 O at 2.10 Å
Mg ×1 at 0.9756 0.4983 0.2692; neighbours 6 O at 2.02–2.27 Å
B ×1 at 0.3925 0.3951 0.1391; neighbours 3 O at 1.32–1.57 Å
O ×1 at 0.9940 0.9948 0.2892; neighbours 5 Mg at 1.92–2.13 Å, 1 K at 3.52 Å
O ×1 at 0.4982 0.4944 0.6530; neighbours 5 Mg at 2.08–2.10 Å
O ×1 at 0.4894 0.4904 0.2689; neighbours 1 B at 1.57 Å, 5 Mg at 2.04–2.27 Å
O ×1 at 0.5372 0.1372 0.1020; neighbours 1 B at 1.32 Å, 1 Mg at 2.02 Å, 2 K at 2.49–2.65 Å
O ×1 at 0.4956 0.9909 0.4697; neighbours 6 Mg at 2.09–2.27 Å
O ×1 at 0.1341 0.5403 0.1020; neighbours 1 B at 1.32 Å, 1 Mg at 2.02 Å, 2 K at 2.49–2.65 Å
O ×1 at 0.9924 0.4941 0.4698; neighbours 6 Mg at 2.09–2.27 Å
Volume 198.9 Å³ per formula unit, formation energy -37.84 eV per formula unit

### Hf8Ni21
Space group P-1 (No. 2), 29 atoms in the conventional cell
Cell: a = 6.396 Å, b = 7.948 Å, c = 8.510 Å, α = 75.02 °, β = 68.07 °, γ = 75.34 °
Hf ×2 at 0.7530 0.0630 0.4661; neighbours 12 Ni at 2.61–2.89 Å, 5 Hf at 3.28–3.76 Å
Hf ×2 at 0.5691 0.5359 0.7450; neighbours 13 Ni at 2.60–3.09 Å, 5 Hf at 3.34–4.26 Å
Hf ×2 at 0.9295 0.5968 0.1851; neighbours 12 Ni at 2.58–2.86 Å, 5 Hf at 3.34–4.32 Å
Hf ×2 at 0.7518 0.9371 0.8932; neighbours 12 Ni at 2.58–3.41 Å, 6 Hf at 3.10–4.32 Å
Ni ×1 at 0.0000 0.5000 0.5000; neighbours 8 Ni at 2.40–2.57 Å, 4 Hf at 2.76 Å
Ni ×2 at 0.5142 0.1174 0.2576; neighbours 8 Ni at 2.37–3.06 Å, 5 Hf at 2.64–3.41 Å
Ni ×2 at 0.9012 0.2168 0.6544; neighbours 7 Ni at 2.40–2.53 Å, 5 Hf at 2.70–2.93 Å
Ni ×2 at 0.6964 0.2536 0.9593; neighbours 8 Ni at 2.40–2.88 Å, 5 Hf at 2.63–3.26 Å
Ni ×2 at 0.8633 0.2889 0.1569; neighbours 7 Ni at 2.40–2.78 Å, 5 Hf at 2.62–2.73 Å
Ni ×2 at 0.1192 0.0540 0.8499; neighbours 8 Ni at 2.37–2.81 Å, 4 Hf at 2.61–2.83 Å
Ni ×2 at 0.4840 0.2064 0.7753; neighbours 7 Ni at 2.45–2.73 Å, 5 Hf at 2.62–2.89 Å
Ni ×2 at 0.3191 0.2430 0.5484; neighbours 9 Ni at 2.45–3.06 Å, 4 Hf at 2.62–2.70 Å
Ni ×2 at 0.0983 0.2588 0.3473; neighbours 7 Ni at 2.41–2.57 Å, 5 Hf at 2.64–2.83 Å
Ni ×2 at 0.2879 0.3913 0.0293; neighbours 7 Ni at 2.47–2.99 Å, 5 Hf at 2.58–2.65 Å
Ni ×2 at 0.3161 0.5988 0.5369; neighbours 8 Ni at 2.44–2.80 Å, 4 Hf at 2.61–2.70 Å
Volume 381.7 Å³ per formula unit, formation energy -14.30 eV per formula unit

---

Median bond lengths in relaxed crystals

bond  neighbours  average length, median (Å)  average length, middle 80% (Å)  crystals  example
Co–N  3           1.84                        1.63–1.99                       24        CoH3N5S2O6
Rh–N  3           1.90                        1.80–1.97                       5         Sr3Rh3N5
Ir–N  3           1.88                        1.83–1.97                       13        Sr3Ir3N5

---

L3CoN3 in P6_3/m (No. 176): L = Ca, Sr and Ba (±5 kJ/mol per atom)

compound	a (Å)	c (Å)	volume per formula unit (Å³)	energy of formation (kJ/mol)
Ca3CoN3	7.198	4.949	111.0	-450
Sr3CoN3	7.608	5.251	131.6	-372
Ba3CoN3	8.071	5.519	155.7	-312

---

Crystal structures of CoN2S2O14 (±3 kcal/mol)

1) Pc, 260.1 Å³ per formula unit, relative energy 0.0 kcal/mol
   Co: 5 O at 1.77–2.06 Å
   S: 4 O at 1.42–1.62 Å
   N: 2 O at 1.11–1.22 Å
   O: 0 to 1 N at 1.11–1.22 Å, 0 to 1 S at 1.42–1.62 Å, 0 to 1 Co at 1.77–2.06 Å, 0 to 1 O at 1.43–1.46 Å
2) P2_1, 247.5 Å³ per formula unit, relative energy 12.6 kcal/mol
   Co: 5 O at 1.63–2.02 Å
   S: 4 O at 1.43–1.57 Å
   N: 1 O at 1.07 Å
   O: 0 to 1 S at 1.43–1.57 Å, 0 to 1 O at 1.21 Å, 0 to 1 Co at 1.63–2.02 Å, 0 to 1 N at 1.07 Å

---

Crystal structures of CoMn2N2 (±3 kJ/mol)

a) C2/m, 63.7 Å³ per formula unit, energy above the lowest 104.0 kJ/mol
   Mn: 4 N at 1.97 Å, 4 Mn at 2.73–2.77 Å
   Mn: 4 N at 1.99–2.03 Å, 4 Mn at 2.77–2.81 Å
   Co: 2 N at 1.81 Å, 1 Co at 2.53 Å
   N: 1 Co at 1.81 Å, 4 Mn at 1.97–2.03 Å

b) I4/mmm, 47.8 Å³ per formula unit, energy above the lowest 0.0 kJ/mol
   Mn: 5 N at 2.03–2.14 Å
   Co: 2 N at 1.86 Å
   N: 1 Co at 1.86 Å, 5 Mn at 2.03–2.14 Å

---

Relaxed crystal structures (±0.03 eV per atom)

CoN9O12
Space group P1 (No. 1), 22 atoms in the conventional cell
Cell: a = 7.119 Å, b = 7.292 Å, c = 7.426 Å, α = 88.55 °, β = 64.05 °, γ = 63.49 °
Co ×1 at 0.0220 0.9890 0.9827; neighbours 6 N at 1.72–2.01 Å
N ×1 at 0.3750 0.8438 0.8494; neighbours 2 O at 1.22 Å, 1 Co at 1.98 Å
N ×1 at 0.0290 0.1784 0.1675; neighbours 2 O at 1.22 Å, 1 Co at 2.00 Å
N ×1 at 0.0411 0.1767 0.7827; neighbours 2 O at 1.21–1.24 Å, 1 Co at 2.00 Å
N ×1 at 0.7153 0.1146 0.0980; neighbours 1 O at 1.11 Å, 1 Co at 1.72 Å
N ×1 at 0.0399 0.7885 0.7877; neighbours 2 O at 1.22 Å, 1 Co at 2.01 Å
N ×1 at 0.0284 0.7918 0.1720; neighbours 2 O at 1.22 Å, 1 Co at 1.99 Å
N ×1 at 0.5439 0.2475 0.7030
N ×1 at 0.5365 0.6600 0.2755
N ×1 at 0.9047 0.5671 0.6137; neighbours 1 O at 1.08 Å
O ×1 at 0.0538 0.3263 0.1056; neighbours 1 N at 1.22 Å
O ×1 at 0.2262 0.1402 0.6316; neighbours 1 N at 1.21 Å
O ×1 at 0.4717 0.8982 0.9201; neighbours 1 N at 1.22 Å
O ×1 at 0.0694 0.6157 0.8236; neighbours 1 N at 1.22 Å
O ×1 at 0.8323 0.8276 0.3110; neighbours 1 N at 1.23 Å
O ×1 at 0.5178 0.1889 0.1672; neighbours 1 N at 1.11 Å
O ×1 at 0.0099 0.8494 0.6425; neighbours 1 N at 1.22 Å
O ×1 at 0.8477 0.3351 0.8256; neighbours 1 N at 1.24 Å
O ×1 at 0.0082 0.1368 0.3331; neighbours 1 N at 1.22 Å
O ×1 at 0.2166 0.6464 0.1476; neighbours 1 N at 1.22 Å
O ×1 at 0.4805 0.7040 0.6992; neighbours 1 N at 1.22 Å
O ×1 at 0.0298 0.4741 0.4608; neighbours 1 N at 1.08 Å
Volume 303.2 Å³ per formula unit, formation energy 8.34 eV per formula unit

CoPNO5
Space group P1 (No. 1), 16 atoms in the conventional cell
Cell: a = 4.695 Å, b = 5.638 Å, c = 8.878 Å, α = 94.94 °, β = 103.68 °, γ = 90.00 °
Co ×1 at 0.9387 0.4978 0.9725; neighbours 6 O at 1.61–2.16 Å
Co ×1 at 0.4630 0.0022 0.0274; neighbours 6 O at 1.61–2.16 Å
P ×1 at 0.4707 0.5200 0.1743; neighbours 4 O at 1.49–1.61 Å
P ×1 at 0.8148 0.9797 0.8257; neighbours 4 O at 1.49–1.61 Å
N ×1 at 0.6257 0.7391 0.5702; neighbours 1 N at 1.23 Å, 1 O at 1.40 Å
N ×1 at 0.5484 0.7608 0.4300; neighbours 1 N at 1.23 Å, 1 O at 1.40 Å
O ×1 at 0.7767 0.5217 0.1527; neighbours 1 P at 1.49 Å, 1 Co at 1.92 Å
O ×1 at 0.1399 0.9784 0.8466; neighbours 1 P at 1.49 Å, 1 Co at 1.93 Å
O ×1 at 0.4875 0.5294 0.3578; neighbours 1 N at 1.40 Å, 1 P at 1.61 Å
O ×1 at 0.6651 0.9715 0.6424; neighbours 1 N at 1.40 Å, 1 P at 1.61 Å
O ×1 at 0.2804 0.7247 0.1043; neighbours 1 P at 1.54 Å, 2 Co at 2.03–2.11 Å
O ×1 at 0.2843 0.2948 0.1068; neighbours 1 P at 1.54 Å, 2 Co at 2.00–2.16 Å
O ×1 at 0.6872 0.7750 0.8955; neighbours 1 P at 1.54 Å, 2 Co at 2.03–2.11 Å
O ×1 at 0.6902 0.2051 0.8941; neighbours 1 P at 1.54 Å, 2 Co at 2.00–2.16 Å
O ×1 at 0.0809 0.4775 0.8237; neighbours 1 Co at 1.61 Å
O ×1 at 0.7384 0.0223 0.1761; neighbours 1 Co at 1.61 Å
Volume 113.7 Å³ per formula unit, formation energy -9.04 eV per formula unit

---

Median bond lengths in relaxed crystals

- Co–N: neighbours 4, average length, median 1.93 Å, average length, middle 80% 1.84–2.05 Å, crystals 63, example MgCoN2
- Rh–N: neighbours 4, average length, median 1.99 Å, average length, middle 80% 1.92–2.04 Å, crystals 8, example Sr3Rh3N5
- Ir–N: neighbours 4, average length, median 1.96 Å, average length, middle 80% 1.90–2.00 Å, crystals 30, example Ca7IrN6